## Crystal structures (calculated, ±0.05 eV per atom)

### RbAgC2
Space group P4/mmm (No. 123), 4 atoms in the conventional cell
Cell: a = 4.437 Å, c = 5.320 Å
Rb ×1 at 0.0000 0.0000 0.5000
Ag ×1 at 0.5000 0.5000 0.0000
C ×2 at 0.5000 0.5000 0.3833
Volume 104.7 Å³ per formula unit, formation energy 1.32 eV per formula unit

### NF
Space group P-1 (No. 2), 4 atoms in the conventional cell
Cell: a = 4.180 Å, b = 4.206 Å, c = 4.215 Å, α = 82.01 °, β = 82.66 °, γ = 82.14 °
N ×2 at 0.9332 0.9341 0.9322
F ×2 at 0.5847 0.5882 0.5852
Volume 36.1 Å³ per formula unit, formation energy -0.10 eV per formula unit

### CoH36C12P2N6Br2O2
Space group C2/c (No. 15), 244 atoms in the conventional cell
Cell: a = 22.714 Å, b = 7.996 Å, c = 15.354 Å, β = 126.45 °
Co ×4 at 0.0000 0.6918 0.2500
P ×8 at 0.9022 0.4301 0.0474
H ×8 at 0.8516 0.2177 0.1949
H ×8 at 0.9380 0.2478 0.2227
H ×8 at 0.8980 0.4126 0.2487
H ×8 at 0.2913 0.0720 0.0877
H ×8 at 0.7522 0.4876 0.9572
H ×8 at 0.2478 0.8726 0.0509
H ×8 at 0.9832 0.2475 0.9559
H ×8 at 0.0272 0.3912 0.0652
H ×8 at 0.0415 0.1734 0.0916
H ×8 at 0.9504 0.0022 0.0739
H ×8 at 0.8657 0.0858 0.0330
H ×8 at 0.8845 0.0581 0.9362
H ×8 at 0.7992 0.4633 0.7629
H ×8 at 0.8206 0.2850 0.8436
H ×8 at 0.7450 0.4135 0.8076
H ×8 at 0.7724 0.7053 0.8816
H ×8 at 0.8643 0.7559 0.9890
H ×8 at 0.8366 0.7463 0.8540
C ×8 at 0.8867 0.3096 0.1938
C ×8 at 0.7819 0.4569 0.0425
C ×8 at 0.0014 0.2690 0.0387
C ×8 at 0.9076 0.0923 0.0200
C ×8 at 0.8009 0.4130 0.8305
C ×8 at 0.8296 0.6904 0.9122
Br ×8 at 0.1005 0.8426 0.2738
N ×8 at 0.8503 0.3705 0.0833
N ×8 at 0.9402 0.2583 0.0458
N ×8 at 0.8497 0.5142 0.9263
O ×8 at 0.9605 0.5555 0.1204
Volume 560.7 Å³ per formula unit, formation energy -18.14 eV per formula unit

### CsRbMn2Cl6
Space group P6_3/mmc (No. 194), 80 atoms in the conventional cell
Cell: a = 14.324 Å, c = 11.914 Å
Cs ×6 at 0.0000 0.5000 0.5000
Cs ×2 at 0.3333 0.6667 0.2500
Rb ×2 at 0.0000 0.0000 0.5000
Rb ×6 at 0.3320 0.1660 0.2500
Mn ×12 at 0.6687 0.8344 0.3815
Mn ×4 at 0.3333 0.6667 0.6182
Cl ×6 at 0.8269 0.4134 0.2500
Cl ×12 at 0.7532 0.7532 0.5000
Cl ×12 at 0.0843 0.4104 0.2500
Cl ×12 at 0.7509 0.5017 0.0014
Cl ×6 at 0.0853 0.9147 0.2500
Volume 264.6 Å³ per formula unit, formation energy -20.06 eV per formula unit

### Lu2RuCo
Space group Fm-3m (No. 225), 16 atoms in the conventional cell
Cell: a = 6.572 Å
Lu ×8 at 0.2500 0.7500 0.2500
Co ×4 at 0.0000 0.5000 0.5000
Ru ×4 at 0.5000 0.5000 0.5000
Volume 71.0 Å³ per formula unit, formation energy -1.41 eV per formula unit

### HgCr2Se3S
Space group Imm2 (No. 44), 28 atoms in the conventional cell
Cell: a = 7.476 Å, b = 7.497 Å, c = 10.597 Å
Cr ×4 at 0.5000 0.7483 0.7451
Cr ×4 at 0.7573 0.0000 0.9997
Hg ×2 at 0.5000 0.0000 0.3938
Hg ×2 at 0.0000 0.0000 0.6185
Se ×4 at 0.2263 0.0000 0.2378
Se ×4 at 0.0000 0.7175 0.4817
Se ×4 at 0.2772 0.0000 0.7619
S ×4 at 0.5000 0.2854 0.5177
Volume 148.5 Å³ per formula unit, formation energy -4.58 eV per formula unit

### Yb3Cr
Space group Fm-3m (No. 225), 16 atoms in the conventional cell
Cell: a = 7.830 Å
Yb ×8 at 0.7500 0.7500 0.7500
Yb ×4 at 0.5000 0.0000 0.0000
Cr ×4 at 0.0000 0.5000 0.5000
Volume 120.0 Å³ per formula unit, formation energy 1.46 eV per formula unit

### Ba3Cr2S6
Space group R-3c (No. 167), 66 atoms in the conventional cell
Cell: a = 11.770 Å, c = 12.751 Å
Ba ×18 at 0.3333 0.0525 0.9167
Cr ×6 at 0.0000 0.0000 0.0000
Cr ×6 at 0.0000 0.0000 0.7500
S ×36 at 0.0314 0.8596 0.8784
Volume 255.0 Å³ per formula unit, formation energy -19.45 eV per formula unit